Crystal structure (calculated, ±0.03 eV per atom)

### Mg6CuCO8
Space group Amm2 (No. 38), 32 atoms in the conventional cell
Cell: a = 8.736 Å, b = 5.891 Å, c = 5.856 Å
Mg ×2 at 0.5000 0.0000 0.5060; neighbours 6 O at 2.08–2.26 Å
Mg ×2 at 0.0000 0.0000 0.5166; neighbours 6 O at 2.11–2.22 Å
Mg ×8 at 0.7385 0.2494 0.2551; neighbours 6 O at 2.08–2.35 Å
Cu ×2 at 0.5000 0.0000 0.0047; neighbours 6 O at 1.96–2.08 Å
C ×2 at 0.0000 0.0000 0.0490; neighbours 2 O at 1.35 Å
O ×4 at 0.7249 0.0000 0.0039; neighbours 1 Cu at 1.96 Å, 4 Mg at 2.08 Å
O ×4 at 0.7589 0.0000 0.5069; neighbours 6 Mg at 2.08–2.26 Å
O ×4 at 0.5000 0.2493 0.2554; neighbours 4 Mg at 2.08 Å, 2 Cu at 2.08 Å
O ×4 at 0.0000 0.1839 0.1854; neighbours 1 C at 1.35 Å, 4 Mg at 2.11–2.35 Å
Volume 150.7 Å³ per formula unit, formation energy -37.53 eV per formula unit